# Crystal structures (calculated, from a machine-learned potential, ±3 kJ/mol per atom)

K2MnS2O12
Space group P1 (No. 1), 34 atoms in the conventional cell
Cell: a = 6.842 Å, b = 8.498 Å, c = 10.158 Å, α = 88.05 °, β = 89.59 °, γ = 84.25 °
K ×1 at 0.4148 0.9792 0.2739
K ×1 at 0.9913 0.5317 0.1884
K ×1 at 0.5744 0.0154 0.6992
K ×1 at 0.1034 0.5214 0.7548
Mn ×1 at 0.0517 0.9258 0.9518
Mn ×1 at 0.4849 0.5183 0.4290
S ×1 at 0.2589 0.2187 0.9556
S ×1 at 0.6984 0.7722 0.9796
S ×1 at 0.7790 0.7334 0.5099
S ×1 at 0.2146 0.2803 0.4847
O ×1 at 0.3912 0.1274 0.0447
O ×1 at 0.1875 0.3748 0.9974
O ×1 at 0.5360 0.7814 0.8902
O ×1 at 0.8630 0.6564 0.9491
O ×1 at 0.6564 0.8718 0.4624
O ×1 at 0.9112 0.6615 0.4140
O ×1 at 0.3176 0.1254 0.5094
O ×1 at 0.0355 0.3132 0.5572
O ×1 at 0.0591 0.1314 0.9593
O ×1 at 0.7903 0.9392 0.9520
O ×1 at 0.6485 0.7688 0.1180
O ×1 at 0.3194 0.2167 0.8192
O ×1 at 0.6251 0.6043 0.5467
O ×1 at 0.3582 0.4023 0.5443
O ×1 at 0.2068 0.3241 0.3450
O ×1 at 0.8636 0.7535 0.6372
O ×1 at 0.6345 0.4187 0.3387
O ×1 at 0.3495 0.6564 0.3573
O ×1 at 0.6104 0.4380 0.8246
O ×1 at 0.7310 0.3400 0.7809
O ×1 at 0.1445 0.8442 0.0825
O ×1 at 0.7650 0.2498 0.1261
O ×1 at 0.7816 0.1355 0.2002
O ×1 at 0.1428 0.8688 0.8168
Volume 293.7 Å³ per formula unit, formation energy −2353 kJ/mol

KMnSe2O8
Space group P-1 (No. 2), 12 atoms in the conventional cell
Cell: a = 4.800 Å, b = 4.955 Å, c = 7.866 Å, α = 82.92 °, β = 85.08 °, γ = 68.28 °
K ×1 at 0.0000 0.0000 0.5000
Mn ×1 at 0.0000 0.0000 0.0000
Se ×2 at 0.6143 0.6267 0.2056
O ×2 at 0.2437 0.7710 0.1880
O ×2 at 0.2392 0.2352 0.9650
O ×2 at 0.6862 0.6929 0.3881
O ×2 at 0.7215 0.2771 0.1913
Volume 172.3 Å³ per formula unit, formation energy −1516 kJ/mol